# Crystal structure (computed, ±0.03 eV/atom)

Ba2MgCu2Pr4O10
Space group P1 (No. 1), 19 atoms in the conventional cell
Cell: a = 6.527 Å, b = 6.928 Å, c = 9.008 Å, α = 70.28 °, β = 70.03 °, γ = 64.26 °
Ba ×1 at 0.1090 0.0070 0.4283; neighbours 7 O at 2.55–3.18 Å
Ba ×1 at 0.9141 0.9727 0.9490; neighbours 6 O at 2.60–2.94 Å
Pr ×1 at 0.8087 0.6231 0.3644; neighbours 6 O at 2.24–2.74 Å
Pr ×1 at 0.5359 0.5529 0.7609; neighbours 5 O at 2.26–2.49 Å
Pr ×1 at 0.4749 0.5028 0.2299; neighbours 6 O at 2.27–2.70 Å
Pr ×1 at 0.1433 0.4297 0.6534; neighbours 6 O at 2.32–2.49 Å
Mg ×1 at 0.9966 0.3953 0.0127; neighbours 4 O at 1.92–2.02 Å
Cu ×1 at 0.3974 0.9911 0.0276; neighbours 2 O at 1.80–1.82 Å
Cu ×1 at 0.5678 0.0147 0.5261; neighbours 2 O at 1.81–1.82 Å
O ×1 at 0.5815 0.8251 0.1725; neighbours 1 Cu at 1.82 Å, 2 Pr at 2.34–2.46 Å, 2 Ba at 2.71–3.18 Å
O ×1 at 0.1435 0.6031 0.8540; neighbours 1 Mg at 1.98 Å, 2 Pr at 2.31–2.49 Å, 1 Ba at 2.61 Å
O ×1 at 0.1044 0.7442 0.2259; neighbours 2 Pr at 2.24–2.27 Å, 2 Ba at 2.83–2.99 Å
O ×1 at 0.7932 0.7571 0.5941; neighbours 1 Cu at 1.82 Å, 3 Pr at 2.45–2.50 Å, 1 Ba at 2.95 Å
O ×1 at 0.8896 0.3532 0.2443; neighbours 1 Mg at 1.92 Å, 2 Pr at 2.25–2.48 Å, 1 Ba at 2.55 Å
O ×1 at 0.8655 0.3046 0.6438; neighbours 3 Pr at 2.27–2.74 Å, 2 Ba at 2.88–2.94 Å
O ×1 at 0.3428 0.2459 0.4371; neighbours 1 Cu at 1.81 Å, 2 Pr at 2.32–2.37 Å, 1 Ba at 2.73 Å
O ×1 at 0.2127 0.1603 0.8870; neighbours 1 Cu at 1.80 Å, 1 Mg at 2.02 Å, 1 Pr at 2.32 Å, 1 Ba at 2.60 Å
O ×1 at 0.6945 0.4209 0.9787; neighbours 1 Mg at 2.02 Å, 2 Pr at 2.26–2.33 Å, 1 Ba at 2.86 Å
O ×1 at 0.4246 0.5963 0.5104; neighbours 4 Pr at 2.36–2.70 Å, 1 Ba at 2.72 Å
Volume 336.1 Å³ per formula unit, formation energy -2.843 eV/atom


# Crystal structures (±0.05 eV per atom)

BeH8SeO8
Space group Cmce (No. 64), 144 atoms in the conventional cell
Cell: a = 11.927 Å, b = 11.377 Å, c = 10.769 Å
Be ×8 at 0.5000 0.7511 0.7327
H ×16 at 0.6453 0.7937 0.8652
H ×16 at 0.6420 0.6562 0.8332
H ×16 at 0.5672 0.9288 0.6593
H ×16 at 0.5670 0.6324 0.5797
Se ×8 at 0.7478 0.5000 0.0000
O ×16 at 0.8265 0.6167 0.0158
O ×16 at 0.6697 0.5179 0.8766
O ×8 at 0.5000 0.8837 0.6832
O ×8 at 0.5000 0.6463 0.6316
O ×16 at 0.6171 0.7348 0.8062
Volume 182.7 Å³ per formula unit, formation energy -23.21 eV per formula unit

---

Na2O
Space group P321 (No. 150), 9 atoms in the conventional cell
Cell: a = 6.074 Å, c = 3.580 Å
Na ×3 at 0.5846 0.5846 0.0000
Na ×3 at 0.0000 0.7398 0.5000
O ×2 at 0.3333 0.6667 0.4973
O ×1 at 0.0000 0.0000 0.0000
Volume 38.1 Å³ per formula unit, formation energy -4.06 eV per formula unit

---

Li6CrTi3P6O24
Space group P1 (No. 1), 40 atoms in the conventional cell
Cell: a = 8.272 Å, b = 8.386 Å, c = 8.948 Å, α = 62.23 °, β = 62.91 °, γ = 60.64 °
Li ×1 at 0.6368 0.2553 0.1564
Li ×1 at 0.8549 0.5606 0.3634
Li ×1 at 0.2419 0.8226 0.3539
Li ×1 at 0.1839 0.4036 0.6493
Li ×1 at 0.7765 0.1601 0.6466
Li ×1 at 0.4313 0.7565 0.6404
Ti ×1 at 0.8579 0.8442 0.4547
Ti ×1 at 0.6549 0.6414 0.0602
Ti ×1 at 0.3624 0.3400 0.9435
Cr ×1 at 0.1624 0.1393 0.5525
P ×1 at 0.2654 0.5207 0.2675
P ×1 at 0.9629 0.2438 0.2549
P ×1 at 0.5625 0.9299 0.2512
P ×1 at 0.4760 0.0230 0.7531
P ×1 at 0.0517 0.7404 0.7476
P ×1 at 0.7548 0.4533 0.7565
O ×1 at 0.6760 0.4994 0.9300
O ×1 at 0.5098 0.8719 0.9323
O ×1 at 0.0523 0.6558 0.3047
O ×1 at 0.8934 0.6748 0.9091
O ×1 at 0.3952 0.6253 0.2366
O ×1 at 0.2915 0.3411 0.4300
O ×1 at 0.0035 0.0295 0.3042
O ×1 at 0.7677 0.3649 0.2129
O ×1 at 0.6769 0.7311 0.2183
O ×1 at 0.6791 0.0095 0.6184
O ×1 at 0.3572 0.9778 0.7006
O ×1 at 0.0565 0.7003 0.5912
O ×1 at 0.9499 0.2863 0.4118
O ×1 at 0.6893 0.9726 0.3022
O ×1 at 0.3798 0.9105 0.4042
O ×1 at 0.3758 0.2230 0.7747
O ×1 at 0.2504 0.6156 0.7778
O ×1 at 0.0116 0.9520 0.7009
O ×1 at 0.7184 0.6429 0.6007
O ×1 at 0.6308 0.3524 0.7746
O ×1 at 0.1238 0.2976 0.0939
O ×1 at 0.9659 0.3313 0.7240
O ×1 at 0.5231 0.0904 0.0866
O ×1 at 0.3366 0.4582 0.1085
Volume 457.4 Å³ per formula unit, formation energy -108.92 eV per formula unit